## Crystal structures (computed, ±0.05 eV/atom)

Nb9VO25
Space group C2 (No. 5), 70 atoms in the conventional cell
Cell: a = 22.155 Å, b = 3.827 Å, c = 15.666 Å, β = 135.00 °
Nb ×2 at 0.0000 0.9502 0.0000; neighbours 6 O at 1.77–2.06 Å
Nb ×4 at 0.2186 0.0013 0.3259; neighbours 6 O at 1.83–2.24 Å
Nb ×4 at 0.3274 0.0121 0.2108; neighbours 6 O at 1.77–2.28 Å
Nb ×4 at 0.3834 0.4925 0.5560; neighbours 6 O at 1.77–2.28 Å
Nb ×4 at 0.3926 0.5039 0.1111; neighbours 6 O at 1.83–2.24 Å
V ×2 at 0.5000 0.7522 0.5000; neighbours 4 O at 1.71 Å
O ×2 at 0.0000 0.4877 0.0000; neighbours 2 Nb at 1.77–2.06 Å
O ×4 at 0.1170 0.9968 0.1672; neighbours 2 Nb at 1.83–2.00 Å
O ×4 at 0.2177 0.9967 0.0405; neighbours 2 Nb at 1.85–1.97 Å
O ×4 at 0.2514 0.5029 0.3624; neighbours 3 Nb at 1.98–2.28 Å
O ×4 at 0.2822 0.0090 0.2694; neighbours 2 Nb at 1.77–2.13 Å
O ×4 at 0.3228 0.5081 0.6051; neighbours 2 Nb at 1.85–1.96 Å
O ×4 at 0.3427 0.5027 0.1952; neighbours 3 Nb at 1.95–2.24 Å
O ×4 at 0.3525 0.0018 0.5099; neighbours 3 Nb at 1.95–2.24 Å
O ×4 at 0.3890 0.0017 0.1403; neighbours 3 Nb at 1.97–2.28 Å
O ×4 at 0.4241 0.5096 0.4751; neighbours 1 V at 1.71 Å, 1 Nb at 2.01 Å
O ×4 at 0.4490 0.9947 0.3730; neighbours 1 V at 1.71 Å, 1 Nb at 2.01 Å
O ×4 at 0.4498 0.5001 0.0667; neighbours 2 Nb at 1.83–2.00 Å
O ×4 at 0.4872 0.4960 0.7051; neighbours 2 Nb at 1.77–2.13 Å
Volume 469.6 Å³ per formula unit, formation energy −2.785 eV/atom

---

SrMnRe2
Space group F-43m (No. 216), 16 atoms in the conventional cell
Cell: a = 6.575 Å
Sr ×4 at 0.2500 0.7500 0.2500; neighbours 10 Re at 2.85–3.29 Å, 4 Mn at 2.85 Å, 12 Sr at 4.65 Å
Mn ×4 at 0.0000 0.0000 0.0000; neighbours 10 Re at 2.85–3.29 Å, 4 Sr at 2.85 Å
Re ×4 at 0.5000 0.0000 0.0000; neighbours 4 Sr at 2.85 Å, 4 Re at 2.85 Å, 6 Mn at 3.29 Å
Re ×4 at 0.7500 0.2500 0.7500; neighbours 4 Mn at 2.85 Å, 4 Re at 2.85 Å, 6 Sr at 3.29 Å
Volume 71.1 Å³ per formula unit, formation energy 0.986 eV/atom

---

TlS2O9
Space group P1 (No. 1), 12 atoms in the conventional cell
Cell: a = 5.005 Å, b = 5.198 Å, c = 7.372 Å, α = 82.94 °, β = 83.05 °, γ = 63.46 °
Tl ×1 at 0.5032 0.0301 0.4666; neighbours 6 O at 2.12–2.30 Å
S ×1 at 0.8704 0.3944 0.2845; neighbours 4 O at 1.42–1.50 Å
S ×1 at 0.0911 0.6304 0.7070; neighbours 4 O at 1.43–1.66 Å
O ×1 at 0.1128 0.8778 0.9617; neighbours 1 O at 1.33 Å
O ×1 at 0.7219 0.4171 0.1272; neighbours 1 S at 1.42 Å
O ×1 at 0.1839 0.6131 0.9180; neighbours 1 O at 1.33 Å, 1 S at 1.66 Å
O ×1 at 0.7471 0.2839 0.4556; neighbours 1 S at 1.50 Å, 1 Tl at 2.15 Å
O ×1 at 0.1983 0.1935 0.2582; neighbours 1 S at 1.50 Å, 1 Tl at 2.12 Å
O ×1 at 0.8596 0.6723 0.3295; neighbours 1 S at 1.50 Å, 1 Tl at 2.17 Å
O ×1 at 0.7678 0.7931 0.7166; neighbours 1 S at 1.45 Å, 1 Tl at 2.29 Å
O ×1 at 0.2472 0.7675 0.5890; neighbours 1 S at 1.43 Å, 1 Tl at 2.30 Å
O ×1 at 0.1969 0.3267 0.6860; neighbours 1 S at 1.45 Å, 1 Tl at 2.29 Å
Volume 169.8 Å³ per formula unit, formation energy −0.998 eV/atom

---

Mg2DyV3S8
Space group R-3m (No. 166), 42 atoms in the conventional cell
Cell: a = 7.313 Å, c = 18.337 Å
Dy ×3 at 0.6667 0.3333 0.8333; neighbours 6 S at 2.67 Å
Mg ×6 at 0.0000 0.0000 0.8729; neighbours 4 S at 2.43–2.45 Å
V ×9 at 0.8333 0.6667 0.6667; neighbours 6 S at 2.45–2.50 Å
S ×6 at 0.0000 0.0000 0.7394; neighbours 1 Mg at 2.45 Å, 3 V at 2.50 Å
S ×18 at 0.5072 0.0144 0.7384; neighbours 1 Mg at 2.43 Å, 2 V at 2.45 Å, 1 Dy at 2.67 Å
Volume 283.1 Å³ per formula unit, formation energy −1.432 eV/atom

---

CeSe2
Space group P1 (No. 1), 48 atoms in the conventional cell
Cell: a = 8.900 Å, b = 10.265 Å, c = 15.727 Å, α = 92.93 °, β = 99.07 °, γ = 107.67 °
Ce ×1 at 0.5365 0.5046 0.4034; neighbours 8 Se at 2.87–3.14 Å
Ce ×1 at 0.1377 0.0752 0.3389; neighbours 8 Se at 2.92–3.36 Å
Ce ×1 at 0.7003 0.2598 0.1515; neighbours 7 Se at 2.89–3.38 Å
Ce ×1 at 0.1999 0.6981 0.1116; neighbours 8 Se at 2.90–3.23 Å
Ce ×1 at 0.0540 0.5910 0.3682; neighbours 8 Se at 2.84–3.83 Å
Ce ×1 at 0.5218 0.9224 0.4014; neighbours 8 Se at 2.88–4.01 Å
Ce ×1 at 0.1198 0.2151 0.0714; neighbours 8 Se at 2.92–3.39 Å
Ce ×1 at 0.7347 0.7517 0.1889; neighbours 8 Se at 2.99–3.39 Å
Ce ×1 at 0.9173 0.8738 0.5641; neighbours 8 Se at 2.89–3.19 Å
Ce ×1 at 0.5054 0.5391 0.6784; neighbours 9 Se at 2.90–3.80 Å
Ce ×1 at 0.2889 0.6912 0.8617; neighbours 8 Se at 2.94–3.40 Å
Ce ×1 at 0.8361 0.4553 0.9039; neighbours 8 Se at 2.86–3.81 Å
Ce ×1 at 0.4447 0.0570 0.6404; neighbours 7 Se at 2.87–3.16 Å
Ce ×1 at 0.8960 0.3600 0.5891; neighbours 7 Se at 2.84–3.61 Å
Ce ×1 at 0.7469 0.8642 0.9068; neighbours 8 Se at 2.95–3.14 Å
Ce ×1 at 0.3152 0.2942 0.8606; neighbours 7 Se at 2.87–3.15 Å
Se ×1 at 0.5471 0.3282 0.5601; neighbours 1 Se at 2.83 Å, 4 Ce at 2.93–3.14 Å
Se ×1 at 0.0103 0.2859 0.4305; neighbours 1 Se at 2.45 Å, 3 Ce at 2.99–3.26 Å
Se ×1 at 0.7894 0.1661 0.9612; neighbours 1 Se at 2.40 Å, 4 Ce at 3.05–3.38 Å
Se ×1 at 0.0373 0.7748 0.9372; neighbours 1 Se at 2.46 Å, 4 Ce at 2.97–3.19 Å
Se ×1 at 0.5078 0.2036 0.3897; neighbours 2 Se at 2.47–2.83 Å, 3 Ce at 2.94–3.11 Å
Se ×1 at 0.7341 0.0665 0.5737; neighbours 4 Ce at 2.90–3.06 Å
Se ×1 at 0.9518 0.1335 0.8590; neighbours 1 Se at 2.40 Å, 4 Ce at 3.02–3.81 Å
Se ×1 at 0.9981 0.9059 0.0628; neighbours 1 Se at 2.46 Å, 4 Ce at 2.96–3.39 Å
Se ×1 at 0.5026 0.8191 0.0352; neighbours 4 Ce at 3.05–3.17 Å
Se ×1 at 0.4136 0.1945 0.0199; neighbours 3 Ce at 2.87–2.92 Å
Se ×1 at 0.2253 0.9056 0.4809; neighbours 5 Ce at 2.96–3.39 Å
Se ×1 at 0.2478 0.4804 0.4920; neighbours 1 Se at 2.45 Å, 4 Ce at 2.90–3.61 Å
Se ×1 at 0.8292 0.5359 0.0795; neighbours 4 Ce at 2.86–3.16 Å
Se ×1 at 0.1766 0.4675 0.9742; neighbours 5 Ce at 3.00–3.09 Å
Se ×1 at 0.5405 0.7204 0.5303; neighbours 4 Ce at 2.89–3.19 Å
Se ×1 at 0.8731 0.5922 0.5034; neighbours 4 Ce at 2.84–3.00 Å
Se ×1 at 0.0636 0.4300 0.1928; neighbours 1 Se at 2.43 Å, 4 Ce at 3.05–3.17 Å
Se ×1 at 0.7245 0.4893 0.2731; neighbours 4 Ce at 2.87–3.04 Å
Se ×1 at 0.0827 0.8003 0.2550; neighbours 5 Ce at 2.84–4.01 Å
Se ×1 at 0.8268 0.8988 0.3770; neighbours 4 Ce at 2.88–3.12 Å
Se ×1 at 0.5776 0.2816 0.7744; neighbours 4 Ce at 2.87–3.29 Å
Se ×1 at 0.5055 0.8352 0.7491; neighbours 4 Ce at 2.94–3.18 Å
Se ×1 at 0.1881 0.4414 0.7265; neighbours 4 Ce at 2.93–3.06 Å
Se ×1 at 0.1411 0.1150 0.6937; neighbours 1 Se at 2.37 Å, 3 Ce at 3.03–3.16 Å
Se ×1 at 0.4346 0.6879 0.2690; neighbours 5 Ce at 2.93–3.83 Å
Se ×1 at 0.4516 0.0763 0.2449; neighbours 1 Se at 2.47 Å, 3 Ce at 3.06–3.36 Å
Se ×1 at 0.8884 0.0606 0.1837; neighbours 4 Ce at 2.99–3.06 Å
Se ×1 at 0.2696 0.3320 0.2516; neighbours 1 Se at 2.43 Å, 3 Ce at 2.96–3.12 Å
Se ×1 at 0.8087 0.7564 0.7334; neighbours 1 Se at 2.42 Å, 3 Ce at 2.90–3.15 Å
Se ×1 at 0.5594 0.5699 0.8795; neighbours 5 Ce at 2.95–3.11 Å
Se ×1 at 0.1873 0.9039 0.7205; neighbours 1 Se at 2.37 Å, 3 Ce at 2.87–3.40 Å
Se ×1 at 0.9504 0.5888 0.7457; neighbours 1 Se at 2.42 Å, 4 Ce at 3.07–3.80 Å
Volume 84.0 Å³ per formula unit, formation energy −1.787 eV/atom

---

Ni2C3N6
Space group R3 (No. 146), 33 atoms in the conventional cell
Cell: a = 5.488 Å, c = 13.429 Å
Ni ×3 at 0.3333 0.6667 0.4897; neighbours 6 N at 2.08–2.15 Å
Ni ×3 at 0.3333 0.6667 0.8384; neighbours 6 N at 1.92–2.08 Å
C ×9 at 0.1063 0.7718 0.0005; neighbours 2 N at 1.21–1.24 Å
N ×9 at 0.6610 0.7829 0.9193; neighbours 1 C at 1.24 Å, 2 Ni at 1.92–2.08 Å
N ×9 at 0.6904 0.9990 0.0820; neighbours 1 C at 1.21 Å, 2 Ni at 2.08–2.15 Å
Volume 116.8 Å³ per formula unit, formation energy 0.568 eV/atom

---

Pr3Ag
Space group P6_3/m (No. 176), 8 atoms in the conventional cell
Cell: a = 7.058 Å, c = 5.434 Å
Pr ×6 at 0.3489 0.1000 0.7500; neighbours 4 Ag at 3.00–4.06 Å, 10 Pr at 3.49–4.11 Å
Ag ×2 at 0.6667 0.3333 0.2500; neighbours 12 Pr at 3.00–4.06 Å
Volume 117.3 Å³ per formula unit, formation energy −0.059 eV/atom

---

PtSb
Space group P6_3/mmc (No. 194), 4 atoms in the conventional cell
Cell: a = 4.129 Å, c = 5.476 Å
Sb ×2 at 0.6667 0.3333 0.7500; neighbours 6 Pt at 2.75 Å
Pt ×2 at 0.0000 0.0000 0.5000; neighbours 2 Pt at 2.74 Å, 6 Sb at 2.75 Å
Volume 40.4 Å³ per formula unit, formation energy −0.391 eV/atom